# Relaxed crystal structures (computed, ±0.03 eV per atom)

CoRh2O4
Space group Fd-3m (No. 227), 56 atoms in the conventional cell, origin choice 2
Cell: a = 8.474 Å
Co ×8 at 0.6250 0.6250 0.6250; neighbours 4 O at 1.98 Å
Rh ×16 at 0.5000 0.2500 0.7500; neighbours 6 O at 2.04 Å
O ×32 at 0.2401 0.2401 0.2401; neighbours 1 Co at 1.98 Å, 3 Rh at 2.04 Å
Volume 76.1 Å³ per formula unit, formation energy -7.19 eV per formula unit

Co5RuO8
Space group P-1 (No. 2), 70 atoms in the conventional cell
Cell: a = 5.786 Å, b = 5.811 Å, c = 23.813 Å, α = 96.37 °, β = 90.53 °, γ = 119.77 °
Co ×2 at 0.4782 0.9553 0.9261; neighbours 4 O at 1.94–1.96 Å
Co ×1 at 0.0000 0.0000 0.0000; neighbours 6 O at 1.90–1.93 Å
Co ×2 at 0.8133 0.6153 0.9007; neighbours 6 O at 1.91–1.93 Å
Co ×2 at 0.8720 0.7456 0.1247; neighbours 4 O at 1.95 Å
Co ×1 at 0.0000 0.5000 0.0000; neighbours 6 O at 1.92–1.94 Å
Co ×2 at 0.2812 0.5539 0.3232; neighbours 4 O at 1.92–1.96 Å
Co ×2 at 0.3980 0.2940 0.1985; neighbours 6 O at 1.91–1.94 Å
Co ×2 at 0.6066 0.1994 0.2977; neighbours 6 O at 1.90–1.94 Å
Co ×2 at 0.6803 0.3574 0.5249; neighbours 4 O at 1.92–1.98 Å
Co ×2 at 0.8976 0.2936 0.1985; neighbours 6 O at 1.90–1.93 Å
Co ×2 at 0.8017 0.0987 0.3989; neighbours 6 O at 1.91–1.94 Å
Co ×2 at 0.9242 0.8439 0.2730; neighbours 4 O at 1.92–1.97 Å
Co ×2 at 0.3020 0.0988 0.3986; neighbours 6 O at 2.03–2.07 Å
Co ×1 at 0.0000 0.0000 0.5000; neighbours 6 O at 1.91–1.94 Å
Ru ×1 at 0.5000 0.5000 0.0000; neighbours 6 O at 2.01 Å
Ru ×2 at 0.8016 0.5988 0.3990; neighbours 6 O at 1.97–2.03 Å
Ru ×2 at 0.3974 0.7934 0.1983; neighbours 6 O at 2.01 Å
O ×2 at 0.6822 0.7967 0.9512; neighbours 3 Co at 1.90–1.95 Å, 1 Ru at 2.02 Å
O ×2 at 0.8622 0.7018 0.0422; neighbours 3 Co at 1.92–1.95 Å, 1 Ru at 2.01 Å
O ×2 at 0.1212 0.7899 0.9542; neighbours 4 Co at 1.92–1.96 Å
O ×2 at 0.6818 0.3428 0.9504; neighbours 3 Co at 1.92–1.96 Å, 1 Ru at 2.02 Å
O ×2 at 0.0524 0.5635 0.1496; neighbours 3 Co at 1.91–1.95 Å, 1 Ru at 2.02 Å
O ×2 at 0.2384 0.4739 0.2404; neighbours 3 Co at 1.91–1.96 Å, 1 Ru at 2.01 Å
O ×2 at 0.5079 0.5636 0.1491; neighbours 3 Co at 1.92–1.96 Å, 1 Ru at 2.02 Å
O ×2 at 0.0632 0.1290 0.1522; neighbours 4 Co at 1.92–1.96 Å
O ×2 at 0.7330 0.4584 0.2444; neighbours 4 Co at 1.93–1.97 Å
O ×2 at 0.4796 0.3898 0.3455; neighbours 3 Co at 1.90–2.07 Å, 1 Ru at 1.98 Å
O ×2 at 0.5567 0.1139 0.1562; neighbours 3 Co at 1.92–1.94 Å, 1 Ru at 2.01 Å
O ×2 at 0.2870 0.0226 0.2474; neighbours 3 Co at 1.91–1.96 Å, 1 Ru at 2.01 Å
O ×2 at 0.6671 0.2953 0.4430; neighbours 3 Co at 1.91–2.04 Å, 1 Ru at 1.97 Å
O ×2 at 0.9208 0.3741 0.3496; neighbours 3 Co at 1.93–1.96 Å, 1 Ru at 2.03 Å
O ×2 at 0.7417 0.0220 0.2466; neighbours 3 Co at 1.90–1.95 Å, 1 Ru at 2.01 Å
O ×2 at 0.4809 0.9350 0.3486; neighbours 4 Co at 1.92–2.04 Å
O ×2 at 0.1240 0.2625 0.4481; neighbours 4 Co at 1.93–2.03 Å
O ×2 at 0.8749 0.1916 0.5486; neighbours 3 Co at 1.91–2.06 Å, 1 Ru at 1.97 Å
O ×2 at 0.6824 0.8236 0.4483; neighbours 3 Co at 1.94–1.98 Å, 1 Ru at 2.03 Å
O ×2 at 0.9353 0.9018 0.3543; neighbours 3 Co at 1.91–2.05 Å, 1 Ru at 1.98 Å
Volume 137.8 Å³ per formula unit, formation energy -17.42 eV per formula unit

Co5RuO8
Space group P-1 (No. 2), 70 atoms in the conventional cell
Cell: a = 5.786 Å, b = 5.793 Å, c = 23.806 Å, α = 83.18 °, β = 89.67 °, γ = 60.57 °
Co ×2 at 0.5219 0.4543 0.5745; neighbours 4 O at 1.93–1.97 Å
Co ×1 at 0.0000 0.5000 0.5000; neighbours 6 O at 1.91–1.93 Å
Co ×2 at 0.1829 0.1115 0.5992; neighbours 6 O at 1.91–1.94 Å
Co ×2 at 0.1292 0.2512 0.3752; neighbours 4 O at 1.93–1.96 Å
Co ×1 at 0.0000 0.0000 0.5000; neighbours 6 O at 1.91–1.93 Å
Co ×2 at 0.7255 0.0476 0.1739; neighbours 4 O at 1.92–1.97 Å
Co ×2 at 0.6037 0.7946 0.2997; neighbours 6 O at 2.04–2.07 Å
Co ×2 at 0.3987 0.6920 0.1985; neighbours 6 O at 1.90–1.94 Å
Co ×2 at 0.3247 0.8523 0.9747; neighbours 4 O at 1.94–1.97 Å
Co ×2 at 0.1052 0.7936 0.2994; neighbours 6 O at 1.91–1.93 Å
Co ×2 at 0.1996 0.5974 0.0990; neighbours 6 O at 1.91–1.94 Å
Co ×2 at 0.0766 0.3390 0.2240; neighbours 4 O at 1.93–1.96 Å
Co ×2 at 0.6998 0.5972 0.0993; neighbours 6 O at 1.91–1.94 Å
Co ×1 at 0.0000 0.5000 0.0000; neighbours 6 O at 1.91–1.93 Å
O ×2 at 0.3162 0.2970 0.5485; neighbours 3 Co at 1.91–1.96 Å, 1 Ru at 2.02 Å
O ×2 at 0.1406 0.2016 0.4580; neighbours 3 Co at 1.92–1.96 Å, 1 Ru at 2.01 Å
O ×2 at 0.8783 0.2875 0.5460; neighbours 4 Co at 1.93–1.96 Å
O ×2 at 0.3151 0.8406 0.5487; neighbours 3 Co at 1.91–1.97 Å, 1 Ru at 2.01 Å
O ×2 at 0.9510 0.0681 0.3484; neighbours 3 Co at 1.93–1.96 Å, 1 Ru at 2.04 Å
O ×2 at 0.7749 0.9896 0.2553; neighbours 3 Co at 1.91–2.04 Å, 1 Ru at 1.98 Å
O ×2 at 0.4942 0.0808 0.3539; neighbours 3 Co at 1.91–2.07 Å, 1 Ru at 1.99 Å
O ×2 at 0.9485 0.6299 0.3491; neighbours 4 Co at 1.91–2.04 Å
O ×2 at 0.2622 0.9576 0.2493; neighbours 4 Co at 1.92–2.04 Å
O ×2 at 0.5410 0.8690 0.1479; neighbours 3 Co at 1.91–1.96 Å, 1 Ru at 2.02 Å
O ×2 at 0.4337 0.5982 0.3440; neighbours 3 Co at 1.91–2.04 Å, 1 Ru at 1.98 Å
O ×2 at 0.7153 0.5035 0.2463; neighbours 3 Co at 1.90–2.07 Å, 1 Ru at 1.98 Å
O ×2 at 0.3626 0.7776 0.0570; neighbours 3 Co at 1.92–1.94 Å, 1 Ru at 2.01 Å
O ×2 at 0.0854 0.8680 0.1477; neighbours 3 Co at 1.91–1.95 Å, 1 Ru at 2.00 Å
O ×2 at 0.2604 0.5166 0.2508; neighbours 3 Co at 1.93–1.96 Å, 1 Ru at 2.04 Å
O ×2 at 0.5282 0.4330 0.1452; neighbours 4 Co at 1.93–1.97 Å
O ×2 at 0.8697 0.7614 0.0525; neighbours 4 Co at 1.93–1.97 Å
O ×2 at 0.1408 0.6751 0.9491; neighbours 3 Co at 1.91–1.95 Å, 1 Ru at 2.02 Å
O ×2 at 0.3134 0.3259 0.0501; neighbours 3 Co at 1.92–1.95 Å, 1 Ru at 2.01 Å
O ×2 at 0.0378 0.4178 0.1412; neighbours 3 Co at 1.91–1.96 Å, 1 Ru at 2.01 Å
Ru ×1 at 0.5000 0.0000 0.5000; neighbours 6 O at 2.01 Å
Ru ×2 at 0.2001 0.0970 0.0994; neighbours 6 O at 2.00 Å
Ru ×2 at 0.6045 0.2925 0.3000; neighbours 6 O at 1.98–2.04 Å
Volume 137.8 Å³ per formula unit, formation energy -17.44 eV per formula unit